Polymorphs of NdIO (calculated, ±0.5 kcal/mol)

1) R-3m, 75.5 Å³ per formula unit, relative energy 7.5 kcal/mol; a = 4.016 Å, c = 32.413 Å
   Nd (0.667, 0.333, 0.545): 4 O at 2.33–2.39 Å, 3 I at 3.20 Å
   I (0.000, 0.000, 0.387): 3 Nd at 3.20 Å
   O (0.667, 0.333, 0.473): 4 Nd at 2.33–2.39 Å
2) P4/nmm, 73.9 Å³ per formula unit, relative energy 0.0 kcal/mol; a = 4.028 Å, c = 9.116 Å; origin choice 2
   Nd (0.750, 0.750, 0.127): 4 O at 2.32 Å, 5 I at 3.39–4.16 Å
   I (0.750, 0.750, 0.670): 5 Nd at 3.39–4.16 Å
   O (0.750, 0.250, 0.000): 4 Nd at 2.32 Å

---

Polymorphs of NdIr2B2 (±0.8 kcal/mol)

1) Fddd, 73.7 Å³ per formula unit, relative energy 0.0 kcal/mol
   Nd: 10 B at 2.98–3.44 Å, 10 Ir at 3.05–3.91 Å, 4 Nd at 3.82 Å
   B: 4 Ir at 2.07–2.17 Å, 5 Nd at 2.98–3.44 Å
   Ir: 4 B at 2.07–2.17 Å, 3 Ir at 2.73–2.77 Å, 5 Nd at 3.05–3.91 Å
2) I4_1/amd, 72.6 Å³ per formula unit, relative energy 43.8 kcal/mol
   Nd: 4 B at 2.84 Å, 8 Ir at 3.04–3.49 Å, 6 Nd at 3.23–4.16 Å
   B: 1 B at 1.82 Å, 5 Ir at 2.15–2.33 Å, 2 Nd at 2.84 Å
   Ir: 5 B at 2.15–2.33 Å, 4 Ir at 2.65–2.77 Å, 4 Nd at 3.04–3.49 Å